Crystal structures of Mg14NbV (computed, ±7 meV/atom)

a) Amm2, 340.6 Å³ per formula unit, relative energy 0 meV/atom
   Mg: 8 to 12 Mg at 3.01–3.24 Å, 0 to 2 Nb at 3.00–3.18 Å, 0 to 2 V at 2.98–3.16 Å
   Nb: 10 Mg at 3.00–3.18 Å, 2 V at 3.07 Å
   V: 10 Mg at 2.98–3.16 Å, 2 Nb at 3.07 Å

b) P-6m2, 341.1 Å³ per formula unit, relative energy 19 meV/atom
   Mg: 10 to 12 Mg at 3.00–3.28 Å, 0 to 2 V at 3.05–3.14 Å, 0 to 2 Nb at 3.03–3.14 Å
   Nb: 12 Mg at 3.03–3.14 Å
   V: 12 Mg at 3.05–3.14 Å

* * *

Crystal structures of Mg14NbVO16 (±5 kcal/mol)

1) Pmmm, 304.0 Å³ per formula unit, relative energy 1.6 kcal/mol
   Mg: 6 O at 2.00–2.15 Å
   Nb: 6 O at 2.12–2.22 Å
   V: 6 O at 2.06–2.16 Å
   O: 4 to 6 Mg at 2.00–2.15 Å, 0 to 2 V at 2.06–2.16 Å, 0 to 2 Nb at 2.12–2.22 Å
2) P4/mmm, 303.7 Å³ per formula unit, relative energy 0.0 kcal/mol
   Mg: 6 O at 2.01–2.15 Å
   Nb: 6 O at 2.12–2.22 Å
   V: 6 O at 2.12–2.14 Å
   O: 4 to 6 Mg at 2.01–2.15 Å, 0 to 2 V at 2.12–2.14 Å, 0 to 2 Nb at 2.12–2.22 Å

* * *

Crystal structures of Mg14NbZn (±2 kcal/mol)

1) Amm2, 340.6 Å³ per formula unit, energy above the lowest 0.3 kcal/mol; a = 10.040 Å, b = 6.221 Å, c = 10.905 Å
   Mg: 8 to 12 Mg at 3.01–3.22 Å, 0 to 2 Zn at 3.00–3.18 Å, 0 to 2 Nb at 2.99–3.17 Å
   Nb: 10 Mg at 2.99–3.17 Å, 2 Zn at 3.11 Å
   Zn: 10 Mg at 3.00–3.18 Å, 2 Nb at 3.11 Å

2) P-6m2, 340.8 Å³ per formula unit, energy above the lowest 0.0 kcal/mol; a = 6.278 Å, c = 9.984 Å
   Mg: 10 to 12 Mg at 3.01–3.27 Å, 0 to 2 Zn at 3.05–3.14 Å, 0 to 2 Nb at 3.03–3.14 Å
   Nb: 12 Mg at 3.03–3.14 Å
   Zn: 12 Mg at 3.05–3.14 Å

* * *

Crystal structures of Mg14NiB (±10 kJ/mol)

a) Amm2, 331.3 Å³ per formula unit, relative energy 0.0 kJ/mol; a = 9.514 Å, b = 6.471 Å, c = 10.764 Å
   Mg: 10 to 12 Mg at 2.87–3.51 Å, 0 to 1 B at 2.42–2.56 Å, 0 to 1 Ni at 2.55–2.84 Å
   Ni: 8 Mg at 2.55–2.84 Å
   B: 6 Mg at 2.42–2.56 Å
b) P-6m2, 318.1 Å³ per formula unit, relative energy 77.5 kJ/mol; a = 6.168 Å, c = 9.656 Å
   Mg: 10 to 12 Mg at 2.92–3.24 Å, 0 to 2 Ni at 2.96–3.08 Å
   Ni: 12 Mg at 2.96–3.08 Å

* * *

Crystal structures of Mg14NiCrO16 (±20 kJ/mol)

A) Pmmm, 295.7 Å³ per formula unit, relative energy 0.0 kJ/mol
   Mg: 6 O at 2.06–2.15 Å
   Cr: 6 O at 2.08–2.20 Å
   Ni: 6 O at 2.03–2.12 Å
   O: 4 to 6 Mg at 2.06–2.15 Å, 0 to 2 Ni at 2.03–2.12 Å, 0 to 2 Cr at 2.08–2.20 Å

B) Pmmm, 295.7 Å³ per formula unit, relative energy 7.4 kJ/mol
   Mg: 6 O at 2.02–2.14 Å
   Cr: 6 O at 2.08–2.21 Å
   Ni: 6 O at 2.07–2.13 Å
   O: 4 to 6 Mg at 2.02–2.14 Å, 0 to 2 Ni at 2.07–2.13 Å, 0 to 2 Cr at 2.08–2.21 Å

* * *

Crystal structures of Mg14NiGa (±2 kcal/mol)

a) P-6m2, 331.5 Å³ per formula unit, energy above the lowest 0.2 kcal/mol; a = 6.217 Å, c = 9.904 Å
   Mg: 10 to 12 Mg at 3.00–3.22 Å, 0 to 2 Ni at 2.95–3.11 Å, 0 to 2 Ga at 3.09 Å
   Ga: 12 Mg at 3.09 Å
   Ni: 12 Mg at 2.95–3.11 Å
b) Amm2, 334.9 Å³ per formula unit, energy above the lowest 0.0 kcal/mol; a = 9.898 Å, b = 6.320 Å, c = 10.708 Å
   Mg: 8 to 12 Mg at 2.96–3.30 Å, 0 to 1 Ni at 2.80–2.92 Å, 0 to 2 Ga at 2.86–3.29 Å
   Ga: 10 Mg at 2.86–3.29 Å
   Ni: 8 Mg at 2.80–2.92 Å